## Crystal structure (computed, ±5 kJ/mol per atom)

### DyNiAs
Space group P-6m2 (No. 187), 3 atoms in the conventional cell
Cell: a = 4.026 Å, c = 3.835 Å
Dy ×1 at 0.0000 0.0000 0.0000; neighbours 6 As at 3.01 Å, 6 Ni at 3.01 Å, 8 Dy at 3.83–4.03 Å
Ni ×1 at 0.6667 0.3333 0.5000; neighbours 3 As at 2.32 Å, 6 Dy at 3.01 Å
As ×1 at 0.3333 0.6667 0.5000; neighbours 3 Ni at 2.32 Å, 6 Dy at 3.01 Å
Volume 53.8 Å³ per formula unit, formation energy -344 kJ/mol
Same arrangement of atoms: UCuSi, YPtP, HoNiAs, GdCuSi

* * *

## Crystal structures (±1.2 kcal/mol per atom)

CsNaMg6O7
Space group P1 (No. 1), 15 atoms in the conventional cell
Cell: a = 3.545 Å, b = 4.090 Å, c = 14.121 Å, α = 82.42 °, β = 85.91 °, γ = 90.00 °
Cs ×1 at 0.3670 0.7169 0.9283; neighbours 7 O at 2.56–4.00 Å
Na ×1 at 0.0424 0.1281 0.1034; neighbours 4 O at 2.28–2.60 Å
Mg ×1 at 0.4918 0.9441 0.5043; neighbours 5 O at 1.98–2.07 Å
Mg ×1 at 0.0120 0.4760 0.4347; neighbours 5 O at 1.98–2.06 Å
Mg ×1 at 0.0513 0.0399 0.2951; neighbours 5 O at 2.00–2.05 Å
Mg ×1 at 0.9375 0.8506 0.7086; neighbours 4 O at 1.94–2.06 Å
Mg ×1 at 0.5890 0.5789 0.2096; neighbours 5 O at 2.06–2.15 Å
Mg ×1 at 0.4530 0.3759 0.6528; neighbours 5 O at 2.00–2.05 Å
O ×1 at 0.4533 0.8761 0.6523; neighbours 5 Mg at 1.94–2.07 Å, 1 Cs at 3.86 Å
O ×1 at 0.0543 0.5409 0.2927; neighbours 5 Mg at 1.98–2.15 Å
O ×1 at 0.9322 0.3426 0.7255; neighbours 4 Mg at 2.04–2.06 Å, 4 Cs at 3.84–4.00 Å
O ×1 at 0.5639 0.0719 0.2250; neighbours 4 Mg at 2.00–2.06 Å, 2 Na at 2.31–2.60 Å
O ×1 at 0.0095 0.9731 0.4412; neighbours 5 Mg at 1.98–2.05 Å
O ×1 at 0.8025 0.6434 0.0668; neighbours 1 Mg at 2.09 Å, 2 Na at 2.28 Å, 2 Cs at 2.56–2.68 Å
O ×1 at 0.4903 0.4416 0.5098; neighbours 5 Mg at 2.00–2.06 Å
Volume 202.4 Å³ per formula unit, formation energy −898 kcal/mol

HNO3
Space group P2_1/c (No. 14), 40 atoms in the conventional cell
Cell: a = 7.353 Å, b = 8.464 Å, c = 7.965 Å, β = 122.45 °
H ×4 at 0.5259 0.5447 0.2528; neighbours 1 O at 0.99 Å
H ×4 at 0.9911 0.7972 0.2148; neighbours 1 O at 0.99 Å
N ×4 at 0.5165 0.7654 0.2362; neighbours 3 O at 1.21–1.35 Å
N ×4 at 0.9832 0.5768 0.2219; neighbours 3 O at 1.21–1.35 Å
O ×4 at 0.3882 0.7616 0.2861; neighbours 1 N at 1.21 Å
O ×4 at 0.5855 0.8821 0.1990; neighbours 1 N at 1.22 Å
O ×4 at 0.5965 0.6274 0.2185; neighbours 1 H at 0.99 Å, 1 N at 1.35 Å
O ×4 at 0.1086 0.5851 0.3993; neighbours 1 N at 1.21 Å
O ×4 at 0.9038 0.4572 0.1238; neighbours 1 N at 1.22 Å
O ×4 at 0.9197 0.7113 0.1152; neighbours 1 H at 0.99 Å, 1 N at 1.35 Å
Volume 52.3 Å³ per formula unit, formation energy −52 kcal/mol

Na14Zn6Sn2Si5S7O48
Space group P1 (No. 1), 246 atoms in the conventional cell
Cell: a = 9.020 Å, b = 15.284 Å, c = 21.934 Å, α = 89.88 °, β = 89.19 °, γ = 89.92 °
Na: neighbours 5 to 9 O at 2.22–3.05 Å
Zn: neighbours 4 to 5 O at 1.85–2.31 Å
Si: neighbours 4 O at 1.60–1.69 Å
Sn: neighbours 6 O at 1.92–2.86 Å
S: neighbours 4 O at 1.43–1.53 Å
O: neighbours 0 to 1 S at 1.43–1.53 Å, 0 to 1 Zn at 1.85–2.31 Å, 0 to 4 Na at 2.22–3.05 Å, 0 to 1 Si at 1.60–1.69 Å, 0 to 1 Sn at 1.92–2.86 Å
Volume 1007.8 Å³ per formula unit, formation energy −4003 kcal/mol

KCaCoC6S6O10
Space group P2_12_12_1 (No. 19), 100 atoms in the conventional cell
Cell: a = 10.706 Å, b = 11.616 Å, c = 13.425 Å
K ×4 at 0.8371 0.1693 0.5369; neighbours 6 O at 2.83–3.42 Å, 4 S at 3.47–3.93 Å
Ca ×4 at 0.8514 0.0356 0.8175; neighbours 7 O at 2.33–2.74 Å, 1 S at 3.20 Å
Co ×4 at 0.7870 0.4612 0.2769; neighbours 6 S at 2.23 Å
C ×4 at 0.6592 0.2339 0.3453; neighbours 1 O at 1.24 Å, 1 C at 1.53 Å, 1 S at 1.70 Å
C ×4 at 0.6378 0.6945 0.2678; neighbours 1 O at 1.24 Å, 1 C at 1.54 Å, 1 S at 1.71 Å
C ×4 at 0.6862 0.2133 0.2344; neighbours 1 O at 1.24 Å, 1 C at 1.53 Å, 1 S at 1.70 Å
C ×4 at 0.7248 0.7081 0.3580; neighbours 1 O at 1.24 Å, 1 C at 1.54 Å, 1 S at 1.69 Å
C ×4 at 0.0791 0.4185 0.2734; neighbours 1 O at 1.24 Å, 1 C at 1.53 Å, 1 S at 1.70 Å
C ×4 at 0.0562 0.5018 0.1872; neighbours 1 O at 1.25 Å, 1 C at 1.53 Å, 1 S at 1.69 Å
S ×4 at 0.6757 0.3686 0.3935; neighbours 1 C at 1.70 Å, 1 Co at 2.24 Å, 2 K at 3.47–3.77 Å
S ×4 at 0.6285 0.5622 0.2123; neighbours 1 C at 1.71 Å, 1 Co at 2.24 Å, 1 Ca at 3.20 Å, 1 K at 3.93 Å
S ×4 at 0.7430 0.3234 0.1648; neighbours 1 C at 1.70 Å, 1 Co at 2.25 Å
S ×4 at 0.8197 0.5981 0.3911; neighbours 1 C at 1.69 Å, 1 Co at 2.24 Å
S ×4 at 0.9532 0.3655 0.3349; neighbours 1 C at 1.70 Å, 1 Co at 2.24 Å, 1 K at 3.76 Å
S ×4 at 0.9094 0.5489 0.1656; neighbours 1 C at 1.69 Å, 1 Co at 2.23 Å
O ×4 at 0.6252 0.1500 0.3955; neighbours 1 C at 1.24 Å, 1 Ca at 2.41 Å, 1 K at 2.97 Å
O ×4 at 0.5798 0.7814 0.2405; neighbours 1 C at 1.24 Å, 1 Ca at 2.47 Å, 1 K at 2.93 Å
O ×4 at 0.6639 0.1153 0.2025; neighbours 1 C at 1.24 Å, 1 Ca at 2.34 Å
O ×4 at 0.7199 0.8016 0.4018; neighbours 1 C at 1.24 Å, 1 Ca at 2.33 Å
O ×4 at 0.1896 0.3947 0.2939; neighbours 1 C at 1.24 Å, 1 Ca at 2.43 Å, 1 K at 2.86 Å
O ×4 at 0.1487 0.5319 0.1370; neighbours 1 C at 1.25 Å, 1 Ca at 2.39 Å, 1 K at 2.83 Å
O ×4 at 0.0247 0.3161 0.9931; neighbours 1 O at 1.21 Å
O ×4 at 0.8817 0.0331 0.0198; neighbours 1 O at 1.21 Å, 1 Ca at 2.74 Å, 1 K at 3.33 Å
O ×4 at 0.0059 0.4134 0.9654; neighbours 1 O at 1.21 Å, 1 K at 3.42 Å
O ×4 at 0.8865 0.1118 0.0781; neighbours 1 O at 1.21 Å
Volume 417.4 Å³ per formula unit, formation energy −438 kcal/mol